Relaxed crystal structure (computed, ±0.05 eV/atom)

### Gd2Fe17H3
Space group R-3m (No. 166), 66 atoms in the conventional cell
Cell: a = 8.584 Å, c = 12.384 Å
Gd ×6 at 0.3333 0.6667 0.3244; neighbours 3 H at 2.48 Å, 19 Fe at 3.04–3.30 Å
Fe ×9 at 0.8333 0.6667 0.1667; neighbours 10 Fe at 2.43–2.62 Å, 2 Gd at 3.30 Å
Fe ×18 at 0.2858 0.0000 0.0000; neighbours 1 H at 1.84 Å, 10 Fe at 2.43–2.73 Å, 2 Gd at 3.09 Å
Fe ×18 at 0.1655 0.3310 0.1777; neighbours 1 H at 1.93 Å, 9 Fe at 2.47–2.66 Å, 3 Gd at 3.09–3.25 Å
Fe ×6 at 0.3333 0.6667 0.5699; neighbours 13 Fe at 2.40–2.73 Å, 1 Gd at 3.04 Å
H ×9 at 0.5000 0.0000 0.0000; neighbours 4 Fe at 1.84–1.93 Å, 2 Gd at 2.48 Å
Volume 263.4 Å³ per formula unit, formation energy -0.029 eV/atom
Same arrangement of atoms: Sm2Fe17H3, Ce2Fe17H3, Fe17Th2H3, Pr2Fe17H3